## Crystal structures (calculated, ±0.05 eV per atom)

### Mg6HfSn
Space group Amm2 (No. 38), 16 atoms in the conventional cell
Cell: a = 5.125 Å, b = 6.082 Å, c = 11.188 Å
Hf ×2; neighbours 2 Sn at 3.04 Å, 10 Mg at 3.10–3.21 Å
Mg ×4; neighbours 8 Mg at 3.03–3.15 Å, 2 Hf at 3.16–3.21 Å, 2 Sn at 3.16–3.20 Å
Mg ×4; neighbours 8 Mg at 2.93–3.23 Å, 2 Hf at 3.14 Å, 2 Sn at 3.18 Å
Mg ×2; neighbours 10 Mg at 3.04–3.23 Å, 2 Sn at 3.13 Å
Mg ×2; neighbours 10 Mg at 3.04–3.20 Å, 2 Hf at 3.10 Å
Sn ×2; neighbours 2 Hf at 3.04 Å, 10 Mg at 3.13–3.20 Å
Volume 174.4 Å³ per formula unit, formation energy -0.15 eV per formula unit

---

### BaMgCuYCrO5
Space group Cm (No. 8), 20 atoms in the conventional cell
Cell: a = 18.828 Å, b = 3.926 Å, c = 3.953 Å, β = 90.23 °
Ba ×2; neighbours 6 O at 2.57–2.92 Å
Y ×2; neighbours 8 O at 2.27–2.62 Å
Mg ×2; neighbours 3 O at 1.94–2.05 Å
Cr ×2; neighbours 4 O at 1.97–2.01 Å
Cu ×2; neighbours 4 O at 1.98 Å
O ×2; neighbours 1 Mg at 1.94 Å, 2 Cr at 1.97 Å, 2 Y at 2.54 Å
O ×2; neighbours 2 Cr at 2.01 Å, 2 Y at 2.27 Å
O ×2; neighbours 2 Cu at 1.98 Å, 2 Y at 2.34 Å, 2 Ba at 2.92 Å
O ×2; neighbours 2 Cu at 1.99 Å, 2 Ba at 2.57 Å, 2 Y at 2.62 Å
O ×2; neighbours 2 Mg at 2.05 Å, 2 Ba at 2.73 Å
Volume 146.1 Å³ per formula unit, formation energy -23.08 eV per formula unit

---

### Rb3Zr
Space group Fm-3m (No. 225), 16 atoms in the conventional cell
Cell: a = 9.720 Å
Rb ×8; neighbours 10 Rb at 4.21–4.86 Å, 4 Zr at 4.21 Å
Rb ×4; neighbours 8 Rb at 4.21 Å, 6 Zr at 4.86 Å
Zr ×4; neighbours 14 Rb at 4.21–4.86 Å
Volume 229.6 Å³ per formula unit, formation energy 4.40 eV per formula unit
Same arrangement of atoms: MgNb3, Nb3Cu, Rb3Tb, Na3Tc

---

### Li4Ni3SnO8
Space group C2/m (No. 12), 32 atoms in the conventional cell
Cell: a = 10.119 Å, b = 5.896 Å, c = 5.902 Å, β = 125.58 °
Li ×2; neighbours 6 O at 2.09–2.13 Å
Li ×4; neighbours 6 O at 2.03–2.28 Å
Li ×2; neighbours 6 O at 2.09–2.12 Å
Ni ×4; neighbours 6 O at 1.91–2.14 Å
Ni ×2; neighbours 6 O at 2.06 Å
Sn ×2; neighbours 6 O at 2.02–2.05 Å
O ×4; neighbours 3 Ni at 1.91–2.06 Å, 3 Li at 2.09–2.28 Å
O ×8; neighbours 2 Ni at 1.92–2.06 Å, 1 Sn at 2.05 Å, 3 Li at 2.12–2.20 Å
O ×4; neighbours 1 Sn at 2.02 Å, 3 Li at 2.03–2.09 Å, 2 Ni at 2.14 Å
Volume 143.2 Å³ per formula unit, formation energy -27.67 eV per formula unit

---

### LiCoP4O12
Space group C2/c (No. 15), 72 atoms in the conventional cell
Cell: a = 7.848 Å, b = 11.188 Å, c = 9.380 Å, β = 93.68 °
Li ×4; neighbours 4 O at 1.85–2.17 Å
Co ×4; neighbours 6 O at 1.94–2.08 Å
P ×8; neighbours 4 O at 1.49–1.58 Å
P ×8; neighbours 4 O at 1.45–1.61 Å
O ×8; neighbours 1 P at 1.50 Å, 1 Co at 2.08 Å, 1 Li at 2.17 Å
O ×8; neighbours 1 P at 1.49 Å, 1 Co at 1.95 Å
O ×8; neighbours 1 P at 1.45 Å, 1 Li at 1.85 Å
O ×8; neighbours 2 P at 1.58–1.61 Å
O ×8; neighbours 1 P at 1.50 Å, 1 Co at 1.94 Å
O ×8; neighbours 2 P at 1.57–1.60 Å
Volume 205.5 Å³ per formula unit, formation energy -40.71 eV per formula unit

---

### Ba6ZnCo5Si6O24
Space group P1 (No. 1), 42 atoms in the conventional cell
Cell: a = 8.627 Å, b = 9.085 Å, c = 9.091 Å, α = 119.88 °, β = 90.04 °, γ = 90.03 °
Ba ×1; neighbours 8 O at 2.68–3.64 Å
Ba ×1; neighbours 7 O at 2.68–3.62 Å
Ba ×1; neighbours 9 O at 2.68–3.04 Å
Ba ×1; neighbours 9 O at 2.68–3.04 Å
Ba ×1; neighbours 9 O at 2.72–3.01 Å
Ba ×1; neighbours 9 O at 2.72–3.04 Å
Zn ×1; neighbours 4 O at 1.94–1.96 Å
Co ×1; neighbours 4 O at 1.95 Å
Co ×1; neighbours 4 O at 1.95 Å
Co ×1; neighbours 4 O at 1.95 Å
Co ×1; neighbours 4 O at 1.95 Å
Co ×1; neighbours 4 O at 1.95 Å
Si ×1; neighbours 4 O at 1.63 Å
Si ×1; neighbours 4 O at 1.63 Å
Si ×1; neighbours 4 O at 1.63 Å
Si ×1; neighbours 4 O at 1.63 Å
Si ×1; neighbours 4 O at 1.63 Å
Si ×1; neighbours 4 O at 1.63 Å
O ×1; neighbours 1 Si at 1.63 Å, 1 Zn at 1.94 Å, 2 Ba at 2.73–2.97 Å
O ×1; neighbours 1 Si at 1.63 Å, 1 Co at 1.95 Å, 2 Ba at 2.73–2.99 Å
O ×1; neighbours 1 Si at 1.63 Å, 1 Co at 1.95 Å, 2 Ba at 2.72–3.01 Å
O ×1; neighbours 1 Si at 1.63 Å, 1 Co at 1.95 Å, 2 Ba at 2.72–3.01 Å
O ×1; neighbours 1 Si at 1.63 Å, 1 Co at 1.95 Å, 2 Ba at 2.73–3.01 Å
O ×1; neighbours 1 Si at 1.63 Å, 1 Co at 1.95 Å, 2 Ba at 2.72–3.04 Å
O ×1; neighbours 1 Si at 1.63 Å, 1 Co at 1.96 Å, 2 Ba at 2.71–2.97 Å
O ×1; neighbours 1 Si at 1.63 Å, 1 Co at 1.96 Å, 2 Ba at 2.72–2.98 Å
O ×1; neighbours 1 Si at 1.63 Å, 1 Co at 1.96 Å, 2 Ba at 2.73–2.97 Å
O ×1; neighbours 1 Si at 1.63 Å, 1 Co at 1.96 Å, 2 Ba at 2.72–2.96 Å
O ×1; neighbours 1 Si at 1.63 Å, 1 Zn at 1.94 Å, 2 Ba at 2.71–2.96 Å
O ×1; neighbours 1 Si at 1.63 Å, 1 Co at 1.96 Å, 2 Ba at 2.72–2.94 Å
O ×1; neighbours 1 Si at 1.63 Å, 1 Co at 1.95 Å, 2 Ba at 2.68–3.04 Å
O ×1; neighbours 1 Si at 1.63 Å, 1 Co at 1.95 Å, 2 Ba at 2.68–3.02 Å
O ×1; neighbours 1 Si at 1.63 Å, 1 Zn at 1.94 Å, 2 Ba at 2.69–3.04 Å
O ×1; neighbours 1 Si at 1.63 Å, 1 Co at 1.96 Å, 2 Ba at 2.68–3.04 Å
O ×1; neighbours 1 Si at 1.63 Å, 1 Co at 1.96 Å, 2 Ba at 2.69–3.03 Å
O ×1; neighbours 1 Si at 1.63 Å, 1 Co at 1.96 Å, 2 Ba at 2.68–3.03 Å
O ×1; neighbours 1 Si at 1.63 Å, 1 Zn at 1.96 Å, 3 Ba at 2.68–3.62 Å
O ×1; neighbours 1 Si at 1.63 Å, 1 Co at 1.96 Å, 3 Ba at 2.69–3.64 Å
O ×1; neighbours 1 Si at 1.63 Å, 1 Co at 1.96 Å, 2 Ba at 2.69–2.87 Å
O ×1; neighbours 1 Si at 1.63 Å, 1 Co at 1.96 Å, 2 Ba at 2.69–2.88 Å
O ×1; neighbours 1 Si at 1.63 Å, 1 Co at 1.96 Å, 2 Ba at 2.70–2.87 Å
O ×1; neighbours 1 Si at 1.63 Å, 1 Co at 1.95 Å, 3 Ba at 2.68–3.63 Å
Volume 617.8 Å³ per formula unit, formation energy -117.30 eV per formula unit

---

### NaZnP3O9
Space group Pa-3 (No. 205), 224 atoms in the conventional cell
Cell: a = 14.108 Å
Na ×4; neighbours 6 O at 2.50 Å
Na ×4; neighbours 6 O at 2.40 Å
Na ×8; neighbours 6 O at 2.34 Å
Zn ×8; neighbours 6 O at 2.07 Å
Zn ×8; neighbours 6 O at 2.08 Å
P ×24; neighbours 4 O at 1.48–1.60 Å
P ×24; neighbours 4 O at 1.48–1.60 Å
O ×24; neighbours 2 P at 1.59 Å
O ×24; neighbours 1 P at 1.48 Å, 1 Zn at 2.07 Å, 1 Na at 2.40 Å
O ×24; neighbours 1 P at 1.48 Å, 1 Zn at 2.08 Å, 1 Na at 2.50 Å
O ×24; neighbours 1 P at 1.49 Å, 1 Zn at 2.08 Å, 1 Na at 2.35 Å
O ×24; neighbours 1 P at 1.48 Å, 1 Zn at 2.08 Å, 1 Na at 2.34 Å
O ×24; neighbours 2 P at 1.60 Å
Volume 175.5 Å³ per formula unit, formation energy -34.19 eV per formula unit
Same arrangement of atoms: NaMgP3O9

---

### CaAl6H12S4O28
Space group R-3m (No. 166), 153 atoms in the conventional cell
Cell: a = 6.951 Å, c = 33.172 Å
Ca ×3; neighbours 12 O at 2.59–2.75 Å
Al ×18; neighbours 6 O at 1.85–1.98 Å
H ×18; neighbours 1 O at 0.97 Å
H ×18; neighbours 1 O at 0.97 Å
S ×6; neighbours 4 O at 1.45–1.48 Å
S ×6; neighbours 4 O at 1.45–1.48 Å
O ×6; neighbours 1 S at 1.45 Å
O ×6; neighbours 1 S at 1.45 Å
O ×18; neighbours 1 S at 1.48 Å, 1 Al at 1.89 Å
O ×18; neighbours 1 S at 1.48 Å, 1 Al at 1.98 Å, 1 Ca at 2.75 Å
O ×18; neighbours 1 H at 0.97 Å, 2 Al at 1.85 Å
O ×18; neighbours 1 H at 0.97 Å, 2 Al at 1.90 Å, 1 Ca at 2.59 Å
Volume 462.6 Å³ per formula unit, formation energy -109.02 eV per formula unit
Same arrangement of atoms: PbFe6H12S4O28